# Crystal structures (calculated, machine-learned potential, ±5 kJ/mol per atom)

### MgYAg
Space group P-62m (No. 189), 9 atoms in the conventional cell
Cell: a = 7.619 Å, c = 4.125 Å
Y ×3 at 0.4123 0.4123 0.5000
Mg ×3 at 0.7543 0.7543 0.0000
Ag ×2 at 0.6667 0.3333 0.0000
Ag ×1 at 0.0000 0.0000 0.5000
Volume 69.1 Å³ per formula unit, formation energy -77 kJ/mol
Same arrangement of atoms: MgTmPd, CeCuIn, URuSb, TmNiAl

### MgYAg2
Space group Fm-3m (No. 225), 16 atoms in the conventional cell
Cell: a = 6.924 Å
Y ×4 at 0.0000 0.0000 0.0000
Mg ×4 at 0.5000 0.5000 0.5000
Ag ×8 at 0.2500 0.2500 0.2500
Volume 83.0 Å³ per formula unit, formation energy -105 kJ/mol
Same arrangement of atoms: Ti2TcOs, HoAg2Cd, Ta2WRu, Ta2TcRe

### MgAg5Zn4
Space group P4/mmm (No. 123), 10 atoms in the conventional cell
Cell: a = 3.174 Å, c = 15.716 Å
Mg ×1 at 0.0000 0.0000 0.0000
Zn ×2 at 0.0000 0.0000 0.2063
Zn ×2 at 0.0000 0.0000 0.4023
Ag ×2 at 0.5000 0.5000 0.8912
Ag ×2 at 0.5000 0.5000 0.3046
Ag ×1 at 0.5000 0.5000 0.5000
Volume 158.4 Å³ per formula unit, formation energy -99 kJ/mol

### MgAg2Zn
Space group Fm-3m (No. 225), 16 atoms in the conventional cell
Cell: a = 6.401 Å
Mg ×4 at 0.0000 0.5000 0.5000
Zn ×4 at 0.0000 0.0000 0.5000
Ag ×8 at 0.2500 0.2500 0.2500
Volume 65.6 Å³ per formula unit, formation energy -60 kJ/mol
Same arrangement of atoms: HfPd2Zn, MnCo2Ge, MgScIr2, CrFe2Sb

### AgMnN
Space group P-6m2 (No. 187), 3 atoms in the conventional cell
Cell: a = 3.336 Å, c = 4.498 Å
Mn ×1 at 0.0000 0.0000 0.5000
Ag ×1 at 0.6667 0.3333 0.0000
N ×1 at 0.6667 0.3333 0.5000
Volume 43.3 Å³ per formula unit, formation energy 50 kJ/mol

### AgMn3N
Space group Pm-3m (No. 221), 5 atoms in the conventional cell
Cell: a = 4.026 Å
Mn ×3 at 0.0000 0.5000 0.5000
Ag ×1 at 0.0000 0.0000 0.0000
N ×1 at 0.5000 0.5000 0.5000
Volume 65.3 Å³ per formula unit, formation energy -105 kJ/mol
Same arrangement of atoms: Ho3PbC, CdCo3N, Gd3InN, Yb3GaC

### AgMnO2
Space group C2/m (No. 12), 8 atoms in the conventional cell
Cell: a = 5.538 Å, b = 2.891 Å, c = 6.308 Å, β = 101.94 °
Mn ×2 at 0.5000 0.0000 0.5000
Ag ×2 at 0.5000 0.5000 0.0000
O ×4 at 0.1006 0.0000 0.3351
Volume 49.4 Å³ per formula unit, formation energy -536 kJ/mol

### AgMnO4
Space group Imma (No. 74), 24 atoms in the conventional cell
Cell: a = 5.844 Å, b = 7.334 Å, c = 7.440 Å
Mn ×4 at 0.5000 0.2500 0.0808
Ag ×4 at 0.0000 0.5000 0.0000
O ×8 at 0.5000 0.4297 0.2075
O ×8 at 0.2670 0.2500 0.9598
Volume 79.7 Å³ per formula unit, formation energy -470 kJ/mol

---

# Crystal structures (±1.2 kcal/mol per atom)

### Ag2Zn2O5
Space group P1 (No. 1), 18 atoms in the conventional cell
Cell: a = 3.167 Å, b = 6.106 Å, c = 11.337 Å, α = 99.64 °, β = 94.32 °, γ = 94.48 °
Zn ×1 at 0.3137 0.2341 0.8256
Zn ×1 at 0.4956 0.5705 0.6868
Zn ×1 at 0.6494 0.8543 0.1682
Zn ×1 at 0.3383 0.2103 0.3203
Ag ×1 at 0.8483 0.3723 0.0897
Ag ×1 at 0.4455 0.7544 0.4461
Ag ×1 at 0.0484 0.1343 0.5345
Ag ×1 at 0.0355 0.8267 0.9151
O ×1 at 0.9122 0.5673 0.2506
O ×1 at 0.8920 0.4564 0.3535
O ×1 at 0.0107 0.7429 0.6432
O ×1 at 0.8281 0.1624 0.9296
O ×1 at 0.5430 0.2618 0.6706
O ×1 at 0.3200 0.5677 0.8488
O ×1 at 0.0892 0.7089 0.0745
O ×1 at 0.4579 0.1479 0.1480
O ×1 at 0.9629 0.9114 0.7486
O ×1 at 0.8092 0.0088 0.3463
Volume 107.3 Å³ per formula unit, formation energy -114 kcal/mol

---

### Pm2OsAg
Space group Fm-3m (No. 225), 16 atoms in the conventional cell
Cell: a = 7.080 Å
Pm ×8 at 0.2500 0.7500 0.7500
Ag ×4 at 0.0000 0.0000 0.5000
Os ×4 at 0.0000 0.5000 0.5000
Volume 88.7 Å³ per formula unit, formation energy -13 kcal/mol
Same arrangement of atoms: Gd2IrAg, RbK2Sb, LiMg2Cu, MnCo2Sn

---

# Polymorphs of AgCa2AlO5 (±7 meV/atom)

a) Cc, 115.5 Å³ per formula unit, relative energy 0 meV/atom; a = 20.327 Å, b = 4.585 Å, c = 5.086 Å, β = 103.0 °
   Ca: 7 O at 2.28–2.82 Å
   Al: 4 O at 1.77–1.80 Å
   Ag: 4 O at 1.97 Å
   O: 0 to 2 Al at 1.77–1.80 Å, 2 to 4 Ca at 2.28–2.82 Å, 0 to 2 Ag at 1.97 Å

b) Cc, 116.1 Å³ per formula unit, relative energy 0 meV/atom; a = 16.855 Å, b = 5.706 Å, c = 5.059 Å, β = 107.4 °
   Ca: 6 O at 2.29–2.81 Å
   Al: 4 O at 1.74–1.80 Å
   Ag: 6 O at 1.99–2.58 Å
   O: 0 to 2 Al at 1.74–1.80 Å, 2 to 3 Ca at 2.29–2.81 Å, 0 to 2 Ag at 1.99–2.58 Å

---

# Crystal structures (±0.05 eV/atom)

Ca3Ag2Al7
Space group R-3m (No. 166), 36 atoms in the conventional cell
Cell: a = 5.612 Å, c = 26.597 Å
Ca ×3 at 0.6667 0.3333 0.3333; neighbours 6 Ag at 3.24 Å, 12 Al at 3.55 Å, 2 Ca at 3.81 Å
Ca ×6 at 0.0000 0.0000 0.1431; neighbours 12 Al at 3.24–3.30 Å, 4 Ca at 3.47–3.81 Å
Al ×18 at 0.1637 0.3273 0.2513; neighbours 2 Ag at 2.69–2.75 Å, 5 Al at 2.76–2.86 Å, 5 Ca at 3.24–3.55 Å
Al ×3 at 0.3333 0.6667 0.1667; neighbours 6 Al at 2.79 Å, 6 Ca at 3.30 Å
Ag ×6 at 0.3333 0.6667 0.3310; neighbours 6 Al at 2.69–2.75 Å, 3 Ca at 3.24 Å, 3 Ag at 3.24 Å
Volume 241.9 Å³ per formula unit, formation energy -0.296 eV/atom
Same arrangement of atoms: Gd3Ag2Al7, Ca3Cu2Al7, Y3Cu2Al7

Li7Ti11O24
Space group Pm (No. 6), 42 atoms in the conventional cell
Cell: a = 4.983 Å, b = 8.794 Å, c = 9.628 Å, β = 90.32 °
Li ×1 at 0.4789 0.0000 0.6523; neighbours 6 O at 1.98–2.31 Å
Li ×2 at 0.5592 0.8333 0.0317; neighbours 4 O at 1.82–2.03 Å
Li ×1 at 0.5582 0.5000 0.0299; neighbours 4 O at 1.85–2.08 Å
Li ×2 at 0.9383 0.8433 0.5399; neighbours 4 O at 1.84–2.00 Å
Li ×1 at 0.9432 0.5000 0.5310; neighbours 4 O at 1.86–2.05 Å
Ti ×2 at 0.0153 0.6721 0.1422; neighbours 6 O at 1.90–2.05 Å, 1 Ti at 2.88 Å
Ti ×1 at 0.0141 0.0000 0.1464; neighbours 6 O at 1.94–2.07 Å, 2 Ti at 2.88 Å
Ti ×2 at 0.4840 0.6759 0.6428; neighbours 6 O at 1.88–2.08 Å
Ti ×2 at 0.5100 0.8336 0.3693; neighbours 6 O at 1.90–2.03 Å
Ti ×1 at 0.5114 0.5000 0.3587; neighbours 6 O at 1.98–2.09 Å
Ti ×2 at 0.9892 0.8332 0.8566; neighbours 6 O at 1.87–2.05 Å
Ti ×1 at 0.9837 0.5000 0.8586; neighbours 6 O at 1.96–2.07 Å
O ×2 at 0.2154 0.6724 0.7819; neighbours 3 Ti at 1.90–2.05 Å
O ×1 at 0.1763 0.0000 0.7853; neighbours 2 Ti at 1.87 Å, 1 Li at 1.98 Å
O ×2 at 0.1944 0.8286 0.0376; neighbours 1 Li at 1.82 Å, 3 Ti at 1.93–2.05 Å
O ×1 at 0.1877 0.5000 0.0411; neighbours 1 Li at 1.85 Å, 3 Ti at 2.00–2.03 Å
O ×2 at 0.3049 0.8228 0.5350; neighbours 2 Li at 1.84–2.11 Å, 2 Ti at 1.88–1.90 Å
O ×1 at 0.3163 0.5000 0.5403; neighbours 1 Li at 1.86 Å, 3 Ti at 2.01 Å
O ×2 at 0.2928 0.3275 0.2777; neighbours 3 Ti at 1.90–2.02 Å
O ×1 at 0.3003 0.0000 0.2835; neighbours 3 Ti at 1.94–1.98 Å
O ×2 at 0.7275 0.8201 0.7145; neighbours 2 Ti at 1.88 Å, 2 Li at 2.00–2.10 Å
O ×1 at 0.7170 0.5000 0.7084; neighbours 3 Ti at 1.96–2.03 Å, 1 Li at 2.05 Å
O ×2 at 0.7165 0.6734 0.4636; neighbours 3 Ti at 1.96–2.09 Å, 2 Li at 2.00 Å
O ×1 at 0.7156 0.0000 0.4469; neighbours 2 Ti at 1.93 Å, 3 Li at 1.98–2.31 Å
O ×2 at 0.7866 0.6704 0.9648; neighbours 2 Li at 1.94–1.99 Å, 3 Ti at 2.04–2.07 Å
O ×1 at 0.7909 0.0000 0.9641; neighbours 2 Li at 1.98 Å, 3 Ti at 2.05–2.07 Å
O ×2 at 0.7762 0.8254 0.2110; neighbours 3 Ti at 1.92–2.04 Å, 1 Li at 2.03 Å
O ×1 at 0.7873 0.5000 0.2115; neighbours 3 Ti at 1.98–2.01 Å, 1 Li at 2.08 Å
Volume 422.0 Å³ per formula unit, formation energy -3.049 eV/atom

RbAlBr4
Space group Pnma (No. 62), 24 atoms in the conventional cell
Cell: a = 11.297 Å, b = 7.394 Å, c = 9.896 Å
Rb ×4 at 0.6899 0.7500 0.1988; neighbours 10 Br at 3.47–4.34 Å
Al ×4 at 0.5652 0.7500 0.6882; neighbours 4 Br at 2.29 Å
Br ×4 at 0.8962 0.7500 0.9388; neighbours 1 Al at 2.29 Å, 1 Rb at 3.47 Å
Br ×4 at 0.7338 0.7500 0.5593; neighbours 1 Al at 2.29 Å, 3 Rb at 3.60–4.04 Å
Br ×8 at 0.5692 0.5006 0.8269; neighbours 1 Al at 2.30 Å, 3 Rb at 3.47–4.34 Å
Volume 206.7 Å³ per formula unit, formation energy -1.642 eV/atom

Li5Fe4P8O28
Space group P1 (No. 1), 90 atoms in the conventional cell
Cell: a = 9.581 Å, b = 9.656 Å, c = 10.882 Å, α = 89.93 °, β = 78.50 °, γ = 89.95 °
Li: neighbours 3 to 5 O at 1.79–2.25 Å
Fe: neighbours 5 to 6 O at 1.90–2.27 Å
P: neighbours 4 O at 1.47–1.61 Å
O: neighbours 1 to 2 P at 1.47–1.61 Å, 0 to 2 Li at 1.79–2.25 Å, 0 to 2 Fe at 1.90–2.27 Å
Volume 493.3 Å³ per formula unit, formation energy -2.384 eV/atom

Tb3AlC
Space group Cm (No. 8), 10 atoms in the conventional cell
Cell: a = 8.523 Å, b = 7.940 Å, c = 5.824 Å, β = 95.18 °
Tb ×4 at 0.8108 0.7583 0.4306; neighbours 1 C at 2.23 Å, 2 Al at 2.89–2.94 Å, 8 Tb at 3.84–4.26 Å
Tb ×2 at 0.0698 0.5000 0.9480; neighbours 1 C at 2.23 Å, 2 Al at 2.89–2.94 Å, 8 Tb at 3.84–4.25 Å
Al ×2 at 0.0587 0.5000 0.4418; neighbours 1 C at 2.06 Å, 6 Tb at 2.89–2.94 Å
C ×2 at 0.2504 0.5000 0.2494; neighbours 1 Al at 2.06 Å, 3 Tb at 2.23 Å
Volume 196.2 Å³ per formula unit, formation energy 0.570 eV/atom

YbScRh2
Space group Fm-3m (No. 225), 16 atoms in the conventional cell
Cell: a = 6.538 Å
Yb ×4 at 0.0000 0.5000 0.5000; neighbours 8 Rh at 2.83 Å, 6 Sc at 3.27 Å, 12 Yb at 4.62 Å
Sc ×4 at 0.5000 0.0000 0.0000; neighbours 8 Rh at 2.83 Å, 6 Yb at 3.27 Å
Rh ×8 at 0.2500 0.7500 0.7500; neighbours 4 Sc at 2.83 Å, 4 Yb at 2.83 Å, 6 Rh at 3.27 Å
Volume 69.9 Å³ per formula unit, formation energy -0.799 eV/atom
Same arrangement of atoms: ErZrRu2, TbRu2Sn, AcRh2Pb, ErPd2Cd

Na7Sc2Ta2Si5PO24
Space group P1 (No. 1), 123 atoms in the conventional cell
Cell: a = 9.006 Å, b = 9.010 Å, c = 21.795 Å, α = 89.99 °, β = 89.61 °, γ = 60.03 °
Na: neighbours 6 to 8 O at 2.32–3.04 Å
Sc: neighbours 6 O at 1.96–2.19 Å
Ta: neighbours 6 O at 1.88–2.16 Å
Si: neighbours 4 O at 1.57–1.69 Å
P: neighbours 4 O at 1.49–1.58 Å
O: neighbours 0 to 1 Si at 1.57–1.69 Å, 0 to 1 Sc at 1.96–2.19 Å, 0 to 3 Na at 2.32–3.04 Å, 0 to 1 Ta at 1.88–2.16 Å, 0 to 1 P at 1.49–1.58 Å
Volume 510.7 Å³ per formula unit, formation energy -2.983 eV/atom

NaH9O5
Space group P1 (No. 1), 30 atoms in the conventional cell
Cell: a = 4.157 Å, b = 7.846 Å, c = 9.279 Å, α = 72.00 °, β = 78.51 °, γ = 75.46 °
Na ×1 at 0.5553 0.7667 0.1381; neighbours 5 O at 2.28–2.38 Å
Na ×1 at 0.4627 0.1973 0.8580; neighbours 5 O at 2.31–2.45 Å
H ×1 at 0.7815 0.0426 0.3851; neighbours 1 O at 0.96 Å
H ×1 at 0.9964 0.2649 0.3699; neighbours 1 O at 0.99 Å
H ×1 at 0.4077 0.8346 0.6301; neighbours 1 O at 0.97 Å
H ×1 at 0.7252 0.3628 0.1617; neighbours 1 O at 0.97 Å
H ×1 at 0.5548 0.4782 0.0167; neighbours 1 O at 0.98 Å
H ×1 at 0.0797 0.4892 0.9554; neighbours 1 O at 0.98 Å
H ×1 at 0.2646 0.6171 0.8158; neighbours 1 O at 0.99 Å
H ×1 at 0.5314 0.1070 0.1932; neighbours 1 O at 0.99 Å
H ×1 at 0.1593 0.1060 0.1916; neighbours 1 O at 0.99 Å
H ×1 at 0.8226 0.8606 0.8179; neighbours 1 O at 0.97 Å
H ×1 at 0.4500 0.8579 0.8234; neighbours 1 O at 0.99 Å
H ×1 at 0.0802 0.5590 0.3004; neighbours 1 O at 0.98 Å
H ×1 at 0.9812 0.7347 0.3516; neighbours 1 O at 0.97 Å
H ×1 at 0.0898 0.0661 0.7102; neighbours 1 O at 0.99 Å
H ×1 at 0.8640 0.6229 0.5938; neighbours 1 O at 0.96 Å
H ×1 at 0.0569 0.2599 0.6073; neighbours 1 O at 0.98 Å
H ×1 at 0.3718 0.2666 0.3719; neighbours 1 O at 0.99 Å
H ×1 at 0.9993 0.7858 0.6053; neighbours 1 O at 1.01 Å
O ×1 at 0.7684 0.1564 0.3057; neighbours 1 H at 0.96 Å
O ×1 at 0.2091 0.8371 0.7051; neighbours 1 H at 0.97 Å
O ×1 at 0.7107 0.4789 0.0828; neighbours 2 H at 0.97 Å, 1 Na at 2.37 Å
O ×1 at 0.2895 0.4912 0.8850; neighbours 2 H at 0.98 Å, 1 Na at 2.31 Å
O ×1 at 0.3848 0.0807 0.1346; neighbours 2 H at 0.99 Å, 2 Na at 2.38–2.43 Å
O ×1 at 0.6051 0.8826 0.8788; neighbours 2 H at 0.97 Å, 2 Na at 2.28–2.35 Å
O ×1 at 0.0359 0.6929 0.2594; neighbours 2 H at 0.97 Å, 2 Na at 2.35 Å
O ×1 at 0.0269 0.1941 0.7159; neighbours 2 H at 0.98 Å, 2 Na at 2.45 Å
O ×1 at 0.1396 0.3276 0.4013; neighbours 2 H at 0.99 Å
O ×1 at 0.8639 0.7503 0.5444; neighbours 2 H at 0.96–1.01 Å
Volume 138.1 Å³ per formula unit, formation energy -1.207 eV/atom

---

# Polymorphs of AgAlSi3O8 (±7 meV/atom)

A) P-1, 167.7 Å³ per formula unit, relative energy 0 meV/atom
   Al: 4 O at 1.73–1.75 Å
   Si: 4 O at 1.59–1.64 Å
   Ag: 5 O at 2.37–2.76 Å
   O: 1 to 2 Si at 1.59–1.64 Å, 0 to 1 Al at 1.73–1.75 Å, 0 to 2 Ag at 2.37–2.76 Å
B) P-1, 164.3 Å³ per formula unit, relative energy 647 meV/atom
   Al: 3 O at 1.79–1.82 Å
   Si: 3 to 4 O at 1.57–1.70 Å, 0 to 1 Si at 2.35 Å
   Ag: 6 O at 2.33–2.71 Å
   O: 1 to 2 Si at 1.57–1.70 Å, 0 to 1 Al at 1.79–1.82 Å, 0 to 2 Ag at 2.33–2.71 Å, 0 to 1 O at 1.47 Å

---

# Polymorphs of Mg16AgAl12

A) Cm, 569.0 Å³ per formula unit, relative energy 0 meV/atom; a = 10.447 Å, b = 14.622 Å, c = 9.057 Å, β = 124.7 °
   Mg: 4 to 12 Al at 2.84–3.23 Å, 0 to 1 Ag at 2.89–3.14 Å, 4 to 7 Mg at 3.02–3.47 Å
   Al: 3 Al at 2.67–2.75 Å, 0 to 1 Ag at 2.71–2.78 Å, 7 to 8 Mg at 2.84–3.23 Å
   Ag: 3 Al at 2.71–2.78 Å, 8 Mg at 2.89–3.14 Å
B) R3m, 569.9 Å³ per formula unit, relative energy 11 meV/atom; a = 14.678 Å, c = 9.165 Å
   Mg: 5 to 12 Al at 2.85–3.24 Å, 0 to 1 Ag at 2.81–3.00 Å, 3 to 7 Mg at 3.01–3.25 Å
   Al: 3 Al at 2.68–2.76 Å, 7 to 8 Mg at 2.85–3.24 Å, 0 to 1 Ag at 2.94 Å
   Ag: 4 Mg at 2.81–3.00 Å, 6 Al at 2.94 Å